## Crystal structures (computed, machine-learned potential, ±0.05 eV per atom)

### NaCoLaTbO6
Space group F-43m (No. 216), 40 atoms in the conventional cell
Cell: a = 7.854 Å
Na ×4 at 0.5000 0.0000 0.0000; neighbours 12 O at 2.78 Å
La ×4 at 0.5000 0.5000 0.0000; neighbours 12 O at 2.78 Å
Tb ×4 at 0.7500 0.7500 0.7500; neighbours 6 O at 2.08 Å
Co ×4 at 0.2500 0.7500 0.7500; neighbours 6 O at 1.85 Å
O ×24 at 0.4852 0.7500 0.7500; neighbours 1 Co at 1.85 Å, 1 Tb at 2.08 Å, 2 Na at 2.78 Å, 2 La at 2.78 Å
Volume 121.1 Å³ per formula unit, formation energy -24.25 eV per formula unit
Same arrangement of atoms: CaMgPrBiO6, SrSnVWO6, BaCaSmNbO6, CaPrCrHfO6

### NaZr2TiF11
Space group C2/m (No. 12), 30 atoms in the conventional cell
Cell: a = 9.184 Å, b = 6.808 Å, c = 7.798 Å, β = 116.03 °
Na ×2 at 0.5000 0.5000 0.0000; neighbours 8 F at 2.20–2.74 Å
Zr ×4 at 0.4989 0.0000 0.7679; neighbours 7 F at 1.95–2.14 Å
Ti ×2 at 0.0000 0.0000 0.5000; neighbours 6 F at 2.11 Å
F ×8 at 0.4891 0.7103 0.6953; neighbours 1 Zr at 2.04 Å, 1 Ti at 2.12 Å, 1 Na at 2.74 Å
F ×2 at 0.5000 0.0000 0.5000; neighbours 2 Zr at 2.09 Å
F ×4 at 0.5000 0.1687 0.0000; neighbours 2 Zr at 2.14 Å, 1 Na at 2.26 Å
F ×4 at 0.7448 0.0000 0.3503; neighbours 1 Zr at 2.01 Å, 1 Ti at 2.11 Å
F ×4 at 0.7351 0.0000 0.8921; neighbours 1 Zr at 1.95 Å, 1 Na at 2.20 Å
Volume 219.1 Å³ per formula unit, formation energy -55.57 eV per formula unit

### ZnFeBiO5
Space group Pbca (No. 61), 64 atoms in the conventional cell
Cell: a = 5.096 Å, b = 15.397 Å, c = 10.040 Å
Zn ×8 at 0.9531 0.9870 0.3552; neighbours 4 O at 1.96–2.03 Å
Fe ×8 at 0.3641 0.1274 0.3379; neighbours 6 O at 1.96–2.09 Å
Bi ×8 at 0.7353 0.7010 0.8686; neighbours 7 O at 2.09–2.36 Å
O ×8 at 0.0529 0.2105 0.2908; neighbours 2 Fe at 2.06–2.09 Å, 2 Bi at 2.15–2.36 Å
O ×8 at 0.8042 0.5864 0.9983; neighbours 1 Fe at 1.96 Å, 1 Zn at 1.98 Å, 1 Bi at 2.22 Å
O ×8 at 0.0619 0.6323 0.7884; neighbours 1 Zn at 2.03 Å, 2 Bi at 2.09–2.13 Å
O ×8 at 0.1557 0.0526 0.2178; neighbours 2 Fe at 1.96–1.98 Å, 2 Zn at 1.96–2.00 Å
O ×8 at 0.5455 0.2956 0.9697; neighbours 1 Fe at 2.00 Å, 2 Bi at 2.10–2.16 Å
Volume 98.5 Å³ per formula unit, formation energy -9.79 eV per formula unit

### SnBi4Te7
Space group P-3m1 (No. 164), 12 atoms in the conventional cell
Cell: a = 4.389 Å, c = 23.798 Å
Sn ×1 at 0.0000 0.0000 0.0000; neighbours 6 Te at 3.12 Å
Bi ×2 at 0.6667 0.3333 0.1625; neighbours 6 Te at 3.06–3.26 Å
Bi ×2 at 0.6667 0.3333 0.4154; neighbours 6 Te at 3.06–3.24 Å
Te ×1 at 0.0000 0.0000 0.5000; neighbours 6 Bi at 3.24 Å
Te ×2 at 0.6667 0.3333 0.9237; neighbours 3 Sn at 3.12 Å, 3 Bi at 3.26 Å
Te ×2 at 0.0000 0.0000 0.7656; neighbours 3 Bi at 3.06 Å
Te ×2 at 0.6667 0.3333 0.6570; neighbours 3 Bi at 3.06 Å
Volume 397.0 Å³ per formula unit, formation energy -2.36 eV per formula unit
Same arrangement of atoms: PbBi4Te7, GeBi4Te7, PbSb4Te7

### Mg17Ce2Ru4
Space group I-42m (No. 121), 46 atoms in the conventional cell
Cell: a = 9.819 Å, c = 10.017 Å
Ce ×4 at 0.5000 0.5000 0.8495; neighbours 4 Ru at 2.33–3.92 Å, 1 Ce at 3.02 Å, 13 Mg at 3.36–4.11 Å
Mg ×2 at 0.0000 0.0000 0.0000; neighbours 12 Mg at 3.08–3.51 Å, 2 Ce at 3.50 Å
Mg ×8 at 0.6789 0.0000 0.5000; neighbours 2 Ru at 2.78 Å, 7 Mg at 2.90–3.51 Å, 2 Ce at 3.50 Å
Mg ×8 at 0.7837 0.7837 0.9302; neighbours 2 Ru at 2.74–2.86 Å, 9 Mg at 2.90–3.30 Å, 2 Ce at 4.02–4.11 Å
Mg ×16 at 0.2041 0.4465 0.6900; neighbours 2 Ru at 2.78–2.90 Å, 9 Mg at 3.01–3.51 Å, 1 Ce at 3.36 Å
Ru ×8 at 0.6671 0.6671 0.1651; neighbours 2 Ce at 2.33–3.92 Å, 8 Mg at 2.74–2.90 Å
Volume 482.9 Å³ per formula unit, formation energy -2.84 eV per formula unit

### Zn3V2H2O11
Space group C2 (No. 5), 36 atoms in the conventional cell
Cell: a = 10.385 Å, b = 6.033 Å, c = 7.065 Å, β = 90.39 °
V ×4 at 0.0007 0.0219 0.7485; neighbours 4 O at 1.70–1.78 Å
Zn ×2 at 0.0000 0.5225 0.5000; neighbours 6 O at 1.97–2.17 Å
Zn ×4 at 0.7504 0.2739 0.5052; neighbours 6 O at 1.97–2.20 Å
H ×4 at 0.8278 0.5138 0.2324; neighbours 1 O at 0.96 Å
O ×4 at 0.3440 0.5228 0.3274; neighbours 1 V at 1.70 Å, 2 Zn at 2.15–2.20 Å
O ×4 at 0.0766 0.2537 0.3300; neighbours 1 V at 1.70 Å, 2 Zn at 2.14–2.17 Å
O ×4 at 0.0771 0.7919 0.3314; neighbours 1 V at 1.70 Å, 2 Zn at 2.17 Å
O ×4 at 0.8325 0.5212 0.3686; neighbours 1 H at 0.96 Å, 3 Zn at 1.97 Å
O ×2 at 0.0000 0.0216 0.0000; neighbours 2 V at 1.78 Å
O ×4 at 0.7611 0.2766 0.0044
Volume 221.3 Å³ per formula unit, formation energy -25.82 eV per formula unit